## Crystal structures (calculated, machine-learned potential, ±1.2 kcal/mol per atom)

LiCoPO4
Space group Pbca (No. 61), 56 atoms in the conventional cell
Cell: a = 5.728 Å, b = 7.460 Å, c = 15.197 Å
Li ×8 at 0.5748 0.7522 0.2668; neighbours 3 O at 1.85–1.90 Å
Co ×8 at 0.8982 0.6825 0.5364; neighbours 5 O at 2.00–2.15 Å
P ×8 at 0.3974 0.5447 0.6156; neighbours 4 O at 1.52–1.55 Å
O ×8 at 0.3295 0.4812 0.0614; neighbours 1 P at 1.55 Å, 2 Co at 2.02–2.15 Å
O ×8 at 0.8454 0.6244 0.7947; neighbours 1 P at 1.52 Å, 2 Li at 1.85 Å
O ×8 at 0.9765 0.6348 0.1285; neighbours 1 P at 1.53 Å, 1 Li at 1.90 Å, 1 Co at 2.00 Å
O ×8 at 0.5554 0.6734 0.5619; neighbours 1 P at 1.55 Å, 2 Co at 2.00–2.05 Å
Volume 81.2 Å³ per formula unit, formation energy -366 kcal/mol

Mg2U4S2O27
Space group C2/m (No. 12), 70 atoms in the conventional cell
Cell: a = 8.669 Å, b = 13.928 Å, c = 8.712 Å, β = 103.35 °
Mg ×4 at 0.8597 0.0000 0.2951; neighbours 5 O at 1.91–2.57 Å
U ×8 at 0.3302 0.2304 0.3275; neighbours 7 O at 1.78–2.42 Å
S ×4 at 0.5000 0.7549 0.0000; neighbours 4 O at 1.47 Å
O ×8 at 0.6043 0.2471 0.4117; neighbours 3 U at 2.22–2.33 Å
O ×4 at 0.4906 0.0000 0.7908; neighbours 1 O at 1.21 Å
O ×8 at 0.3252 0.1048 0.3628; neighbours 1 U at 1.78 Å
O ×8 at 0.8305 0.8605 0.2741; neighbours 1 U at 1.87 Å, 1 Mg at 1.96 Å
O ×8 at 0.6215 0.6931 0.0978; neighbours 1 S at 1.47 Å, 1 U at 2.42 Å
O ×8 at 0.5687 0.8168 0.8962; neighbours 1 S at 1.47 Å, 1 U at 2.41 Å
O ×4 at 0.6144 0.0000 0.1389; neighbours 1 O at 1.21 Å, 1 Mg at 2.24 Å
O ×4 at 0.0046 0.0000 0.0693; neighbours 1 O at 1.19 Å, 1 Mg at 2.57 Å
O ×2 at 0.0000 0.0000 0.5000; neighbours 2 Mg at 1.91 Å
Volume 511.7 Å³ per formula unit, formation energy -1669 kcal/mol

CeRuB2
Space group Pnma (No. 62), 16 atoms in the conventional cell
Cell: a = 5.868 Å, b = 5.369 Å, c = 6.434 Å
Ce ×4 at 0.0029 0.7500 0.3420; neighbours 8 B at 2.67–2.97 Å, 7 Ru at 2.87–3.56 Å, 8 Ce at 3.16–5.10 Å
B ×8 at 0.3753 0.5885 0.5380; neighbours 2 B at 1.73–1.81 Å, 3 Ru at 2.25–2.34 Å, 4 Ce at 2.67–2.97 Å
Ru ×4 at 0.1905 0.7500 0.8157; neighbours 6 B at 2.25–2.34 Å, 7 Ce at 2.87–3.56 Å, 2 Ru at 3.05 Å
Volume 50.7 Å³ per formula unit, formation energy -55 kcal/mol